Relaxed crystal structures (computed, ±5 kJ/mol per atom)

MgFe6O6F6
Space group Pm (No. 6), 19 atoms in the conventional cell
Cell: a = 5.001 Å, b = 3.001 Å, c = 14.047 Å, β = 92.94 °
Mg ×1 at 0.0971 0.0000 0.8387
Fe ×1 at 0.9179 0.5000 0.0321
Fe ×1 at 0.9626 0.5000 0.3364
Fe ×1 at 0.9968 0.5000 0.6401
Fe ×1 at 0.3840 0.0000 0.1869
Fe ×1 at 0.5367 0.0000 0.4865
Fe ×1 at 0.6150 0.0000 0.8153
O ×1 at 0.8193 0.0000 0.5918
O ×1 at 0.8292 0.0000 0.9370
O ×1 at 0.8661 0.5000 0.7689
O ×1 at 0.6740 0.5000 0.4266
O ×1 at 0.2560 0.5000 0.2497
O ×1 at 0.1178 0.0000 0.0838
F ×1 at 0.7524 0.0000 0.2586
F ×1 at 0.5989 0.5000 0.1053
F ×1 at 0.3261 0.5000 0.5652
F ×1 at 0.3373 0.5000 0.8781
F ×1 at 0.1730 0.0000 0.4148
F ×1 at 0.2907 0.0000 0.7205
Volume 210.5 Å³ per formula unit, formation energy -3894 kJ/mol

Cs3FeSe3
Space group Cmce (No. 64), 56 atoms in the conventional cell
Cell: a = 19.931 Å, b = 7.408 Å, c = 13.850 Å
Cs ×8 at 0.0000 0.8735 0.8095
Cs ×16 at 0.1761 0.3578 0.3771
Fe ×8 at 0.0777 0.0000 0.5000
Se ×8 at 0.5000 0.7742 0.9407
Se ×16 at 0.1448 0.8694 0.3765
Volume 255.6 Å³ per formula unit, formation energy -767 kJ/mol

SrCo2P2
Space group I4/mmm (No. 139), 10 atoms in the conventional cell
Cell: a = 3.740 Å, c = 11.748 Å
Sr ×2 at 0.5000 0.5000 0.5000
Co ×4 at 0.5000 0.0000 0.7500
P ×4 at 0.0000 0.0000 0.6471
Volume 82.2 Å³ per formula unit, formation energy -411 kJ/mol
Same arrangement of atoms: BaCr2As2, BaRh2As2

CrBr2
Space group C2/m (No. 12), 6 atoms in the conventional cell
Cell: a = 7.054 Å, b = 3.650 Å, c = 6.181 Å, β = 94.52 °
Cr ×2 at 0.5000 0.5000 0.0000
Br ×4 at 0.6519 0.0000 0.2420
Volume 79.3 Å³ per formula unit, formation energy -290 kJ/mol